Crystal structures (computed, ±0.03 eV/atom)

### XeSb2F14
Space group P1 (No. 1), 34 atoms in the conventional cell
Cell: a = 7.234 Å, b = 8.988 Å, c = 10.483 Å, α = 95.40 °, β = 106.59 °, γ = 102.38 °
Sb ×1 at 0.0947 0.6617 0.7710; neighbours 3 F at 1.89–1.93 Å
Sb ×1 at 0.9064 0.3385 0.2305; neighbours 3 F at 1.89–1.93 Å
Sb ×1 at 0.5499 0.7112 0.6107; neighbours 3 F at 1.90–1.95 Å
Sb ×1 at 0.4512 0.2887 0.3909; neighbours 3 F at 1.90–1.95 Å
Xe ×1 at 0.1209 0.8010 0.2500; neighbours 2 F at 2.00 Å
Xe ×1 at 0.8809 0.1992 0.7512; neighbours 2 F at 2.00 Å
F ×1 at 0.0883 0.3695 0.5440
F ×1 at 0.9126 0.6308 0.4574
F ×1 at 0.4043 0.0387 0.8127
F ×1 at 0.5914 0.9657 0.1782
F ×1 at 0.4024 0.5001 0.6014; neighbours 1 Sb at 1.95 Å
F ×1 at 0.5988 0.5000 0.4009; neighbours 1 Sb at 1.95 Å
F ×1 at 0.7063 0.2386 0.4401; neighbours 1 Sb at 1.93 Å
F ×1 at 0.2947 0.7610 0.5607; neighbours 1 Sb at 1.93 Å
F ×1 at 0.6843 0.8928 0.2826
F ×1 at 0.3099 0.1076 0.7057
F ×1 at 0.3389 0.9910 0.3453; neighbours 1 Xe at 2.01 Å
F ×1 at 0.6639 0.0088 0.6551; neighbours 1 Xe at 2.01 Å
F ×1 at 0.4991 0.6554 0.0274
F ×1 at 0.4992 0.3412 0.9744
F ×1 at 0.0972 0.7075 0.9515; neighbours 1 Sb at 1.89 Å
F ×1 at 0.9040 0.2930 0.0500; neighbours 1 Sb at 1.89 Å
F ×1 at 0.9066 0.6085 0.1612; neighbours 1 Xe at 2.00 Å
F ×1 at 0.0943 0.3920 0.8406; neighbours 1 Xe at 2.00 Å
F ×1 at 0.0066 0.1611 0.2704; neighbours 1 Sb at 1.92 Å
F ×1 at 0.9948 0.8392 0.7312; neighbours 1 Sb at 1.92 Å
F ×1 at 0.4358 0.2492 0.2064; neighbours 1 Sb at 1.90 Å
F ×1 at 0.5646 0.7519 0.7950; neighbours 1 Sb at 1.90 Å
F ×1 at 0.9012 0.9556 0.9755
F ×1 at 0.1005 0.0449 0.0260
F ×1 at 0.8177 0.5481 0.7135; neighbours 1 Sb at 1.93 Å
F ×1 at 0.1834 0.4521 0.2883; neighbours 1 Sb at 1.93 Å
F ×1 at 0.4279 0.5915 0.1274
F ×1 at 0.5672 0.4041 0.8728
Volume 314.6 Å³ per formula unit, formation energy −1.148 eV/atom

---

### ZnXe6Sb2F24
Space group R-3 (No. 148), 99 atoms in the conventional cell
Cell: a = 9.920 Å, c = 22.101 Å
Zn ×3 at 0.6667 0.3333 0.3333; neighbours 6 F at 2.00 Å
Sb ×6 at 0.6667 0.3333 0.5874; neighbours 6 F at 1.88 Å
Xe ×18 at 0.3506 0.2208 0.9157; neighbours 2 F at 1.94–2.09 Å
F ×18 at 0.4954 0.8383 0.7174; neighbours 1 Zn at 2.00 Å, 1 Xe at 2.09 Å
F ×18 at 0.6017 0.4438 0.0290; neighbours 1 Sb at 1.89 Å
F ×18 at 0.5597 0.1555 0.5386; neighbours 1 Sb at 1.88 Å
F ×18 at 0.8925 0.4793 0.8837; neighbours 1 Xe at 1.94 Å
Volume 627.8 Å³ per formula unit, formation energy −1.412 eV/atom

---

### YSb3F15
Space group P-1 (No. 2), 38 atoms in the conventional cell
Cell: a = 7.011 Å, b = 9.330 Å, c = 10.193 Å, α = 94.40 °, β = 107.58 °, γ = 100.41 °
Y ×2 at 0.4854 0.3260 0.2358; neighbours 8 F at 2.19–2.42 Å
Sb ×1 at 0.5000 0.0000 0.5000; neighbours 6 F at 1.85–1.93 Å
Sb ×2 at 0.9010 0.6511 0.5434; neighbours 5 F at 1.98–2.28 Å
Sb ×1 at 0.0000 0.0000 0.0000; neighbours 6 F at 1.84–1.93 Å
Sb ×2 at 0.5954 0.7159 0.1276; neighbours 5 F at 1.91–2.06 Å
F ×2 at 0.5758 0.2293 0.0562; neighbours 1 Sb at 2.06 Å, 1 Y at 2.29 Å
F ×2 at 0.8254 0.7517 0.2963; neighbours 1 Sb at 1.93 Å
F ×2 at 0.2203 0.3637 0.2982; neighbours 1 Sb at 2.04 Å, 1 Y at 2.21 Å
F ×2 at 0.4852 0.0856 0.6674; neighbours 1 Sb at 1.87 Å
F ×2 at 0.5234 0.8192 0.5782; neighbours 1 Sb at 1.93 Å, 1 Y at 2.42 Å
F ×2 at 0.9542 0.4591 0.5973; neighbours 2 Sb at 1.98–2.28 Å
F ×2 at 0.1506 0.0367 0.8771; neighbours 1 Sb at 1.88 Å
F ×2 at 0.7302 0.6714 0.9878; neighbours 1 Sb at 1.99 Å, 1 Y at 2.33 Å
F ×2 at 0.6405 0.3704 0.8270; neighbours 1 Sb at 1.91 Å
F ×2 at 0.2170 0.9398 0.4367; neighbours 1 Sb at 1.85 Å
F ×2 at 0.6347 0.5058 0.4130; neighbours 1 Sb at 2.10 Å, 1 Y at 2.22 Å
F ×2 at 0.7941 0.2866 0.3212; neighbours 1 Sb at 2.11 Å, 1 Y at 2.19 Å
F ×2 at 0.8984 0.1672 0.9670; neighbours 1 Sb at 1.84 Å
F ×2 at 0.7662 0.8934 0.8478; neighbours 1 Sb at 1.93 Å, 1 Y at 2.35 Å
F ×2 at 0.3744 0.4906 0.8607; neighbours 1 Sb at 1.98 Å, 1 Y at 2.26 Å
Volume 309.5 Å³ per formula unit, formation energy −2.715 eV/atom

---

### ZnSbF5
Space group Cc (No. 9), 28 atoms in the conventional cell
Cell: a = 8.734 Å, b = 5.687 Å, c = 9.170 Å, β = 115.25 °
Zn ×4 at 0.5000 0.7407 0.7550; neighbours 5 F at 1.92–2.06 Å
Sb ×4 at 0.2264 0.7560 0.9970; neighbours 5 F at 1.96–2.10 Å
F ×4 at 0.4260 0.5813 0.1449; neighbours 1 Sb at 1.96 Å, 1 Zn at 2.06 Å
F ×4 at 0.3396 0.3211 0.3454; neighbours 1 Zn at 1.94 Å, 1 Sb at 2.07 Å
F ×4 at 0.7026 0.2977 0.2144; neighbours 1 Zn at 1.97 Å, 1 Sb at 2.10 Å
F ×4 at 0.4052 0.0230 0.0904; neighbours 1 Zn at 1.92 Å, 1 Sb at 2.08 Å
F ×4 at 0.1426 0.5906 0.4564; neighbours 1 Zn at 1.98 Å, 1 Sb at 2.08 Å
Volume 103.0 Å³ per formula unit, formation energy −2.438 eV/atom

---

### ScF3
Space group R-3c (No. 167), 24 atoms in the conventional cell
Cell: a = 5.670 Å, c = 13.905 Å
Sc ×6 at 0.3333 0.6667 0.1667; neighbours 6 F at 2.01 Å
F ×18 at 0.4774 0.4774 0.2500; neighbours 2 Sc at 2.01 Å
Volume 64.5 Å³ per formula unit, formation energy −4.282 eV/atom

---

### ScF3
Space group Pnma (No. 62), 16 atoms in the conventional cell
Cell: a = 5.517 Å, b = 6.551 Å, c = 4.638 Å
Sc ×4 at 0.6333 0.7500 0.9658; neighbours 8 F at 1.98–2.28 Å
F ×8 at 0.1605 0.4330 0.3343; neighbours 3 Sc at 2.11–2.28 Å
F ×4 at 0.5435 0.2500 0.6535; neighbours 2 Sc at 1.98–2.02 Å
Volume 41.9 Å³ per formula unit, formation energy −4.241 eV/atom